# Hg2Te2O7 polymorphs (calculated, ±7 kJ/mol)

a) C2/c, 145.7 Å³ per formula unit, energy above the lowest 1.2 kJ/mol; a = 12.878 Å, b = 7.376 Å, c = 13.255 Å, β = 112.2 °
   Hg: 4 to 6 O at 2.03–2.71 Å
   Te: 4 to 6 O at 1.89–2.15 Å
   O: 1 to 2 Te at 1.89–2.15 Å, 0 to 2 Hg at 2.03–2.71 Å
b) Aea2, 147.6 Å³ per formula unit, energy above the lowest 0.0 kJ/mol; a = 7.410 Å, b = 23.600 Å, c = 13.500 Å
   Hg: 4 to 6 O at 2.02–2.78 Å
   Te: 4 to 6 O at 1.87–2.15 Å
   O: 1 to 2 Te at 1.87–2.15 Å, 0 to 3 Hg at 2.02–2.78 Å

# Hg2TeSe polymorphs (±7 meV/atom)

1) R-3m, 99.3 Å³ per formula unit, relative energy 109 meV/atom
   Hg: 3 Se at 2.86 Å, 3 Te at 2.98 Å
   Te: 6 Hg at 2.98 Å
   Se: 6 Hg at 2.86 Å

2) R3m, 123.6 Å³ per formula unit, relative energy 0 meV/atom
   Hg: 1 Se at 2.63 Å, 3 Te at 2.76 Å
   Hg: 3 Se at 2.68 Å, 1 Te at 2.79 Å
   Te: 4 Hg at 2.76–2.79 Å
   Se: 4 Hg at 2.63–2.68 Å

# Hg2W2O7 polymorphs (±7 kJ/mol)

1) P-1, 164.4 Å³ per formula unit, energy above the lowest 2.9 kJ/mol
   Hg: 2 O at 2.10–2.65 Å, 1 Hg at 2.52 Å
   W: 6 O at 1.73–2.21 Å
   O: 1 to 2 W at 1.73–2.21 Å, 0 to 1 Hg at 2.10–2.65 Å
2) P-1, 167.1 Å³ per formula unit, energy above the lowest 32.5 kJ/mol
   Hg: 2 to 3 O at 2.11–2.53 Å, 1 Hg at 2.52 Å
   W: 6 O at 1.74–2.20 Å
   O: 1 to 3 W at 1.74–2.20 Å, 0 to 1 Hg at 2.11–2.53 Å
3) C2/c, 159.6 Å³ per formula unit, energy above the lowest 0.0 kJ/mol
   Hg: 2 O at 2.10–2.74 Å, 1 Hg at 2.52 Å
   W: 6 O at 1.72–2.22 Å
   O: 1 to 2 W at 1.72–2.22 Å, 0 to 1 Hg at 2.10–2.74 Å
4) P-1, 161.1 Å³ per formula unit, energy above the lowest 0.7 kJ/mol
   Hg: 2 O at 2.10–2.69 Å, 1 Hg at 2.52 Å
   W: 6 O at 1.72–2.24 Å
   O: 1 to 2 W at 1.72–2.24 Å, 0 to 1 Hg at 2.10–2.69 Å

# Hg3As polymorphs (±3 kJ/mol)

a) I4/mmm, 87.3 Å³ per formula unit, relative energy 32.7 kJ/mol; a = 4.099 Å, c = 10.387 Å
   Hg (0.000, 0.500, 0.250): 4 Hg at 2.90 Å
   Hg (0.000, 0.000, 0.500): 4 As at 2.90 Å
   As (0.000, 0.000, 0.000): 4 Hg at 2.90 Å
b) C2/c, 94.0 Å³ per formula unit, relative energy 0.0 kJ/mol; a = 8.164 Å, b = 8.042 Å, c = 5.729 Å, β = 90.7 °
   Hg (0.250, 0.999, 0.751): 2 As at 2.86 Å, 4 Hg at 2.86 Å
   Hg (0.500, 0.749, 0.750): 4 Hg at 2.86 Å, 2 As at 2.86 Å
   As (0.500, 0.752, 0.250): 6 Hg at 2.86 Å